Relaxed crystal structure (computed, machine-learned potential, ±0.03 eV per atom)

Li5Cr2Fe5O12
Space group C2 (No. 5), 48 atoms in the conventional cell
Cell: a = 5.017 Å, b = 8.838 Å, c = 9.688 Å, β = 100.70 °
Li ×4 at 0.2530 0.5865 0.2431; neighbours 6 O at 2.02–2.25 Å
Li ×4 at 0.7553 0.9160 0.7562; neighbours 6 O at 2.02–2.17 Å
Li ×2 at 0.5000 0.5842 0.0000; neighbours 6 O at 2.05–2.15 Å
Cr ×2 at 0.0000 0.7518 0.0000; neighbours 6 O at 1.99–2.02 Å
Cr ×2 at 0.5000 0.7480 0.5000; neighbours 6 O at 1.98–2.02 Å
Fe ×2 at 0.0000 0.9209 0.5000; neighbours 6 O at 2.06–2.09 Å
Fe ×4 at 0.2545 0.7459 0.7548; neighbours 6 O at 2.02–2.10 Å
Fe ×2 at 0.0000 0.5756 0.5000; neighbours 6 O at 2.08 Å
Fe ×2 at 0.5000 0.9239 0.0000; neighbours 6 O at 2.00–2.04 Å
O ×4 at 0.1326 0.9057 0.8779; neighbours 1 Cr at 2.00 Å, 2 Fe at 2.00 Å, 3 Li at 2.04–2.15 Å
O ×4 at 0.1246 0.7479 0.3795; neighbours 1 Cr at 2.02 Å, 3 Fe at 2.08 Å, 2 Li at 2.12–2.14 Å
O ×4 at 0.1187 0.5918 0.8798; neighbours 1 Cr at 1.99 Å, 3 Li at 2.02–2.15 Å, 2 Fe at 2.02–2.04 Å
O ×4 at 0.6196 0.9041 0.3773; neighbours 1 Cr at 1.98 Å, 3 Fe at 2.06–2.08 Å, 2 Li at 2.08–2.25 Å
O ×4 at 0.6261 0.7586 0.8801; neighbours 1 Cr at 2.02 Å, 3 Li at 2.02–2.10 Å, 2 Fe at 2.03 Å
O ×4 at 0.6171 0.5914 0.3748; neighbours 1 Cr at 2.00 Å, 2 Li at 2.03–2.17 Å, 3 Fe at 2.04–2.09 Å
Volume 211.1 Å³ per formula unit, formation energy -48.22 eV per formula unit